Li5FeS4 polymorphs (computed, machine-learned potential, ±7 meV/atom)

1) Pbca, 176.8 Å³ per formula unit, energy above the lowest 2 meV/atom; a = 11.066 Å, b = 11.309 Å, c = 11.300 Å
   Li: 4 S at 2.38–2.54 Å
   Fe: 4 S at 2.27–2.29 Å
   S: 1 Fe at 2.27–2.29 Å, 5 Li at 2.38–2.54 Å

2) Pbca, 169.5 Å³ per formula unit, energy above the lowest 42 meV/atom; a = 6.305 Å, b = 19.101 Å, c = 11.259 Å
   Li: 4 to 5 S at 2.36–2.89 Å
   Fe: 4 S at 2.25 Å
   S: 1 Fe at 2.25 Å, 5 to 6 Li at 2.36–2.89 Å

3) Pmmn, 176.9 Å³ per formula unit, energy above the lowest 0 meV/atom; a = 7.749 Å, b = 7.883 Å, c = 5.791 Å
   Li: 4 S at 2.40–2.54 Å
   Fe: 4 S at 2.27 Å
   S: 1 Fe at 2.27 Å, 5 Li at 2.40–2.54 Å

4) Immm, 162.0 Å³ per formula unit, energy above the lowest 90 meV/atom; a = 3.687 Å, b = 6.755 Å, c = 13.005 Å
   Li: 4 S at 2.32–2.51 Å
   Fe: 6 S at 2.49–2.62 Å
   S: 4 to 6 Li at 2.32–2.51 Å, 1 to 2 Fe at 2.49–2.62 Å


LiFe2S3O12 polymorphs (±12 kJ/mol)

1) R32, 220.4 Å³ per formula unit, energy above the lowest 13.4 kJ/mol
   Li: 6 O at 2.20–2.31 Å
   Fe: 6 O at 1.96–2.12 Å
   S: 4 O at 1.45–1.49 Å
   O: 1 S at 1.45–1.49 Å, 1 Fe at 1.96–2.12 Å, 0 to 1 Li at 2.20–2.31 Å

2) P2_1/c, 215.1 Å³ per formula unit, energy above the lowest 0.0 kJ/mol
   Li: 4 O at 1.91–1.95 Å
   Fe: 6 O at 1.98–2.15 Å
   S: 4 O at 1.44–1.48 Å
   O: 1 S at 1.44–1.48 Å, 1 Fe at 1.98–2.15 Å, 0 to 1 Li at 1.91–1.95 Å